## Crystal structures (calculated, from a machine-learned potential, ±0.05 eV/atom)

CdSO4
Space group P1 (No. 1), 12 atoms in the conventional cell
Cell: a = 4.906 Å, b = 5.242 Å, c = 6.706 Å, α = 69.04 °, β = 78.07 °, γ = 71.61 °
Cd ×1 at 0.0536 0.3686 0.6074; neighbours 6 O at 2.20–2.41 Å
Cd ×1 at 0.3121 0.0156 0.1372; neighbours 6 O at 2.18–2.49 Å
S ×1 at 0.3564 0.6962 0.7252; neighbours 4 O at 1.45–1.49 Å
S ×1 at 0.6482 0.3445 0.2769; neighbours 4 O at 1.46–1.50 Å
O ×1 at 0.2849 0.4254 0.8557; neighbours 1 S at 1.48 Å, 2 Cd at 2.28–2.35 Å
O ×1 at 0.6658 0.6348 0.1567; neighbours 1 S at 1.47 Å, 1 Cd at 2.18 Å
O ×1 at 0.7318 0.2546 0.4931; neighbours 1 S at 1.46 Å, 1 Cd at 2.20 Å
O ×1 at 0.3424 0.3284 0.2992; neighbours 1 S at 1.50 Å, 2 Cd at 2.29–2.32 Å
O ×1 at 0.8258 0.1493 0.1578; neighbours 1 S at 1.48 Å, 1 Cd at 2.25 Å
O ×1 at 0.2444 0.7719 0.5168; neighbours 1 S at 1.48 Å, 2 Cd at 2.41 Å
O ×1 at 0.6641 0.6686 0.7023; neighbours 1 S at 1.45 Å, 1 Cd at 2.20 Å
O ×1 at 0.2037 0.9194 0.8278; neighbours 1 S at 1.49 Å, 2 Cd at 2.27–2.49 Å
Volume 76.0 Å³ per formula unit, formation energy -1.599 eV/atom

FeSiO4
Space group P2_1/c (No. 14), 24 atoms in the conventional cell
Cell: a = 6.720 Å, b = 5.303 Å, c = 10.682 Å, β = 122.24 °
Fe ×4 at 0.2034 0.3105 0.4528; neighbours 4 O at 1.76–1.79 Å
Si ×4 at 0.7095 0.3032 0.1763; neighbours 4 O at 1.61–1.63 Å
O ×4 at 0.4475 0.2232 0.1369; neighbours 1 Si at 1.63 Å, 1 Fe at 1.77 Å
O ×4 at 0.1054 0.7621 0.1465; neighbours 1 Si at 1.63 Å, 1 Fe at 1.77 Å
O ×4 at 0.7853 0.3605 0.5812; neighbours 1 Si at 1.61 Å, 1 Fe at 1.79 Å
O ×4 at 0.2887 0.4003 0.8623; neighbours 1 Si at 1.63 Å, 1 Fe at 1.76 Å
Volume 80.5 Å³ per formula unit, formation energy -1.930 eV/atom

CaCu2H8B2Cl2O8
Space group P1 (No. 1), 23 atoms in the conventional cell
Cell: a = 5.909 Å, b = 5.949 Å, c = 7.023 Å, α = 88.33 °, β = 88.46 °, γ = 88.87 °
Ca ×1 at 0.0009 0.9990 0.0620; neighbours 4 O at 2.31–2.43 Å, 3 Cl at 2.74–3.23 Å
Cu ×1 at 0.3043 0.9855 0.4819; neighbours 3 O at 2.07–2.23 Å, 1 Cl at 2.42 Å
Cu ×1 at 0.8293 0.4533 0.8384; neighbours 2 O at 1.90–2.35 Å, 1 Cl at 2.16 Å
B ×1 at 0.4851 0.4853 0.5150; neighbours 4 O at 1.45–1.48 Å
B ×1 at 0.5044 0.0309 0.0090; neighbours 4 O at 1.46 Å
H ×1 at 0.1738 0.4003 0.4291; neighbours 1 O at 0.96 Å
H ×1 at 0.3095 0.6537 0.7192; neighbours 1 O at 0.97 Å
H ×1 at 0.6130 0.8242 0.7997; neighbours 1 O at 0.97 Å
H ×1 at 0.5954 0.3144 0.1616; neighbours 1 O at 0.97 Å
H ×1 at 0.7119 0.6265 0.3382; neighbours 1 O at 0.97 Å
H ×1 at 0.7216 0.2347 0.5650; neighbours 1 O at 0.97 Å
H ×1 at 0.3592 0.2061 0.7857; neighbours 1 O at 0.96 Å
H ×1 at 0.4393 0.7760 0.2035; neighbours 1 O at 0.98 Å
Cl ×1 at 0.9025 0.9387 0.4430; neighbours 1 Cu at 2.42 Å, 1 Ca at 2.74 Å
Cl ×1 at 0.0901 0.5330 0.0331; neighbours 1 Cu at 2.16 Å, 2 Ca at 2.82–3.23 Å
O ×1 at 0.3817 0.9275 0.1743; neighbours 1 H at 0.98 Å, 1 B at 1.48 Å, 1 Cu at 2.23 Å, 1 Ca at 2.43 Å
O ×1 at 0.3198 0.0948 0.8823; neighbours 1 H at 0.96 Å, 1 B at 1.46 Å, 1 Ca at 2.31 Å
O ×1 at 0.6543 0.3619 0.6313; neighbours 1 H at 0.97 Å, 1 B at 1.48 Å, 1 Cu at 1.90 Å
O ×1 at 0.5741 0.5433 0.3264; neighbours 1 H at 0.97 Å, 1 B at 1.45 Å
O ×1 at 0.6683 0.8747 0.9195; neighbours 1 H at 0.97 Å, 1 B at 1.47 Å, 1 Ca at 2.37 Å
O ×1 at 0.6506 0.2127 0.0637; neighbours 1 H at 0.97 Å, 1 B at 1.46 Å, 1 Cu at 2.35 Å, 1 Ca at 2.41 Å
O ×1 at 0.2947 0.3324 0.5013; neighbours 1 H at 0.96 Å, 1 B at 1.47 Å, 1 Cu at 2.07 Å
O ×1 at 0.4161 0.6910 0.6169; neighbours 1 H at 0.97 Å, 1 B at 1.48 Å, 1 Cu at 2.07 Å
Volume 246.6 Å³ per formula unit, formation energy -1.584 eV/atom

Er6MnSb2
Space group P-62m (No. 189), 9 atoms in the conventional cell
Cell: a = 8.022 Å, c = 4.172 Å
Er ×3 at 0.2401 0.2401 0.5000; neighbours 2 Mn at 2.84 Å, 2 Sb at 3.12 Å, 10 Er at 3.34–4.17 Å
Er ×3 at 0.6001 0.6001 0.0000; neighbours 1 Mn at 3.21 Å, 4 Sb at 3.22 Å, 12 Er at 3.49–4.25 Å
Mn ×1 at 0.0000 0.0000 0.0000; neighbours 9 Er at 2.84–3.21 Å
Sb ×2 at 0.6667 0.3333 0.5000; neighbours 9 Er at 3.12–3.22 Å
Volume 232.5 Å³ per formula unit, formation energy -0.647 eV/atom
Same arrangement of atoms: Y6FeBi2, Tm6CoBi2, Tm6FeBi2, Ti6BGe2

Na3Zn4Nb2P3S6O36
Space group P3c1 (No. 158), 108 atoms in the conventional cell
Cell: a = 8.576 Å, c = 21.874 Å
Na ×2 at 0.6667 0.3333 0.4939; neighbours 6 O at 2.45–2.46 Å
Na ×2 at 0.3333 0.6667 0.8296; neighbours 6 O at 2.36–2.59 Å
Na ×2 at 0.0000 0.0000 0.1611; neighbours 6 O at 2.37–2.48 Å
Nb ×2 at 0.3333 0.6667 0.9780; neighbours 6 O at 1.94–1.98 Å
Nb ×2 at 0.0000 0.0000 0.3158; neighbours 6 O at 1.89–2.06 Å
Zn ×2 at 0.6667 0.3333 0.3538; neighbours 6 O at 2.01–2.04 Å
Zn ×2 at 0.6667 0.3333 0.6459; neighbours 6 O at 2.07–2.12 Å
Zn ×2 at 0.3333 0.6667 0.6875; neighbours 6 O at 2.01–2.11 Å
Zn ×2 at 0.0000 0.0000 0.0165; neighbours 6 O at 1.97–2.17 Å
P ×6 at 0.2991 0.0065 0.9202; neighbours 4 O at 1.48–1.60 Å
S ×6 at 0.9595 0.3296 0.2488; neighbours 4 O at 1.44–1.52 Å
S ×6 at 0.6270 0.6637 0.5859; neighbours 4 O at 1.44–1.53 Å
O ×6 at 0.8587 0.3191 0.3027; neighbours 1 S at 1.44 Å, 1 Zn at 2.04 Å
O ×6 at 0.4443 0.3079 0.6918; neighbours 1 S at 1.45 Å, 1 Zn at 2.07 Å
O ×6 at 0.5302 0.6555 0.6410; neighbours 1 S at 1.44 Å, 1 Zn at 2.01 Å
O ×6 at 0.1376 0.6465 0.0311; neighbours 1 S at 1.53 Å, 1 Nb at 1.98 Å
O ×6 at 0.2218 0.0463 0.9745; neighbours 1 P at 1.48 Å, 1 Zn at 1.97 Å
O ×6 at 0.8059 0.9859 0.3613; neighbours 1 P at 1.60 Å, 1 Nb at 1.89 Å
O ×6 at 0.6441 0.1364 0.4094; neighbours 1 P at 1.48 Å, 1 Zn at 2.01 Å, 1 Na at 2.45 Å
O ×6 at 0.6563 0.5112 0.5807; neighbours 1 S at 1.45 Å, 1 Zn at 2.12 Å, 1 Na at 2.46 Å
O ×6 at 0.3575 0.4935 0.7502; neighbours 1 S at 1.46 Å, 1 Zn at 2.11 Å, 1 Na at 2.36 Å
O ×6 at 0.2786 0.8133 0.9247; neighbours 1 P at 1.58 Å, 1 Nb at 1.94 Å, 1 Na at 2.59 Å
O ×6 at 0.0436 0.8359 0.0823; neighbours 1 S at 1.45 Å, 1 Zn at 2.17 Å, 1 Na at 2.37 Å
O ×6 at 0.9946 0.1723 0.2515; neighbours 1 S at 1.52 Å, 1 Nb at 2.06 Å, 1 Na at 2.48 Å
Volume 696.7 Å³ per formula unit, formation energy -2.056 eV/atom
Same arrangement of atoms: Na3Zn4Ta2P3S6O36, Na3Mg4Nb2P3S6O36, Na3Mg4Ta2P3S6O36

Li3Ti2NbO6
Space group C2/m (No. 12), 24 atoms in the conventional cell
Cell: a = 13.076 Å, b = 2.901 Å, c = 6.031 Å, β = 107.08 °
Li ×2 at 0.5000 0.0000 0.0000; neighbours 6 O at 2.03–2.19 Å
Li ×4 at 0.1683 0.0000 0.3200; neighbours 6 O at 2.00–2.19 Å
Ti ×4 at 0.1580 0.0000 0.8174; neighbours 6 O at 2.02–2.11 Å, 2 Nb at 2.78 Å
Nb ×2 at 0.5000 0.0000 0.5000; neighbours 6 O at 2.15 Å, 4 Ti at 2.78 Å
O ×4 at 0.1721 0.5000 0.5945; neighbours 3 Li at 2.00–2.19 Å, 2 Ti at 2.02 Å, 1 Nb at 2.15 Å
O ×4 at 0.3263 0.0000 0.9414; neighbours 3 Ti at 2.02–2.11 Å, 3 Li at 2.16–2.19 Å
O ×4 at 0.0027 0.0000 0.2382; neighbours 1 Ti at 2.03 Å, 3 Li at 2.03–2.07 Å, 2 Nb at 2.15 Å
Volume 109.4 Å³ per formula unit, formation energy -2.701 eV/atom